Relaxed crystal structures (calculated, from a machine-learned potential, ±5 kJ/mol per atom)

YbLuHg2
Space group Fm-3m (No. 225), 16 atoms in the conventional cell
Cell: a = 7.276 Å
Yb ×4 at 0.5000 0.0000 0.5000
Lu ×4 at 0.5000 0.5000 0.5000
Hg ×8 at 0.2500 0.7500 0.7500
Volume 96.3 Å³ per formula unit, formation energy -238 kJ/mol

LiSmO3
Space group Pm-3m (No. 221), 5 atoms in the conventional cell
Cell: a = 3.670 Å
Li ×1 at 0.5000 0.5000 0.5000
Sm ×1 at 0.0000 0.0000 0.0000
O ×3 at 0.5000 0.5000 0.0000
Volume 49.5 Å³ per formula unit, formation energy -988 kJ/mol

TiV2Mo
Space group C2/m (No. 12), 8 atoms in the conventional cell
Cell: a = 5.280 Å, b = 8.760 Å, c = 2.714 Å, β = 109.16 °
Ti ×2 at 0.0000 0.0000 0.0000
V ×4 at 0.2500 0.7500 0.5000
Mo ×2 at 0.0000 0.5000 0.0000
Volume 59.3 Å³ per formula unit, formation energy 3 kJ/mol